## Relaxed crystal structures (computed, from a machine-learned potential, ±0.05 eV per atom)

YbAl3
Space group Pm-3m (No. 221), 4 atoms in the conventional cell
Cell: a = 4.193 Å
Yb ×1 at 0.5000 0.5000 0.5000
Al ×3 at 0.5000 0.0000 0.0000
Volume 73.7 Å³ per formula unit, formation energy -1.36 eV per formula unit

Li4V5O12
Space group P2_1/c (No. 14), 84 atoms in the conventional cell
Cell: a = 8.785 Å, b = 9.001 Å, c = 15.165 Å, β = 124.47 °
Li ×4 at 0.6283 0.9177 0.6999
Li ×4 at 0.2483 0.5921 0.2783
Li ×4 at 0.8396 0.3262 0.9657
Li ×4 at 0.0125 0.2276 0.1898
V ×4 at 0.1358 0.0303 0.3817
V ×4 at 0.4560 0.7494 0.4934
V ×4 at 0.7358 0.6205 0.8507
V ×4 at 0.0362 0.8826 0.1425
V ×4 at 0.3597 0.4744 0.6099
O ×4 at 0.1133 0.4264 0.1849
O ×4 at 0.8161 0.1373 0.8971
O ×4 at 0.5322 0.3257 0.6073
O ×4 at 0.3819 0.1179 0.4346
O ×4 at 0.4900 0.6250 0.5874
O ×4 at 0.7202 0.8119 0.8366
O ×4 at 0.8387 0.5669 0.9802
O ×4 at 0.0249 0.7141 0.1943
O ×4 at 0.1177 0.0152 0.2409
O ×4 at 0.2307 0.8176 0.4350
O ×4 at 0.5419 0.5097 0.7711
O ×4 at 0.8223 0.9337 0.0393
Volume 247.1 Å³ per formula unit, formation energy -50.96 eV per formula unit